# Isostructural AHo3, A = Pm, Sm, Dy, Er, Tm and Lu, P6_3/mmc (No. 194) (computed, machine-learned potential, ±1.2 kcal/mol per atom)

| compound | a (Å) | c (Å) | A–Ho distance (Å) | formation energy from the elements (kcal/mol) |
| --- | --- | --- | --- | --- |
| PmHo3 | 7.114 | 5.656 | 3.50 | 1 |
| SmHo3 | 7.104 | 5.649 | 3.50 | 1 |
| DyHo3 | 7.069 | 5.612 | 3.47 | 0 |
| ErHo3 | 7.059 | 5.600 | 3.46 | 0 |
| TmHo3 | 7.055 | 5.595 | 3.46 | 0 |
| LuHo3 | 7.060 | 5.586 | 3.45 | 1 |